Relaxed crystal structures (calculated, ±0.05 eV per atom)

Th2Mo15S20
Space group P-1 (No. 2), 74 atoms in the conventional cell
Cell: a = 9.214 Å, b = 11.078 Å, c = 14.291 Å, α = 105.22 °, β = 107.18 °, γ = 91.01 °
Th ×2; neighbours 8 S at 2.75–3.00 Å
Th ×2; neighbours 8 S at 2.76–2.96 Å
Mo ×2; neighbours 5 S at 2.39–2.57 Å, 4 Mo at 2.66–2.72 Å
Mo ×2; neighbours 5 S at 2.40–2.57 Å, 4 Mo at 2.62–2.72 Å
Mo ×2; neighbours 5 S at 2.40–2.57 Å, 4 Mo at 2.66–2.69 Å
Mo ×2; neighbours 5 S at 2.40–2.58 Å, 4 Mo at 2.65–2.72 Å
Mo ×2; neighbours 5 S at 2.40–2.58 Å, 4 Mo at 2.66–2.71 Å
Mo ×2; neighbours 5 S at 2.40–2.58 Å, 4 Mo at 2.66–2.72 Å
Mo ×2; neighbours 5 S at 2.40–2.57 Å, 4 Mo at 2.62–2.71 Å
Mo ×2; neighbours 5 S at 2.40–2.57 Å, 4 Mo at 2.66–2.69 Å
Mo ×2; neighbours 5 S at 2.41–2.57 Å, 4 Mo at 2.65–2.70 Å
Mo ×2; neighbours 5 S at 2.39–2.55 Å, 4 Mo at 2.66–2.73 Å
Mo ×2; neighbours 5 S at 2.41–2.57 Å, 4 Mo at 2.66–2.69 Å
Mo ×2; neighbours 5 S at 2.40–2.57 Å, 4 Mo at 2.62–2.73 Å
Mo ×2; neighbours 5 S at 2.39–2.56 Å, 4 Mo at 2.66–2.72 Å
Mo ×2; neighbours 5 S at 2.40–2.57 Å, 4 Mo at 2.65–2.69 Å
Mo ×2; neighbours 5 S at 2.40–2.58 Å, 4 Mo at 2.66–2.71 Å
S ×2; neighbours 4 Mo at 2.44–2.57 Å, 1 Th at 2.95 Å
S ×2; neighbours 4 Mo at 2.44–2.58 Å, 1 Th at 2.93 Å
S ×2; neighbours 4 Mo at 2.40–2.52 Å
S ×2; neighbours 4 Mo at 2.43–2.57 Å, 1 Th at 2.95 Å
S ×2; neighbours 4 Mo at 2.45–2.57 Å, 1 Th at 2.96 Å
S ×2; neighbours 4 Mo at 2.43–2.57 Å, 1 Th at 3.00 Å
S ×2; neighbours 4 Mo at 2.40–2.52 Å
S ×2; neighbours 4 Mo at 2.45–2.57 Å, 1 Th at 2.91 Å
S ×2; neighbours 4 Mo at 2.44–2.57 Å, 1 Th at 2.94 Å
S ×2; neighbours 4 Mo at 2.44–2.58 Å, 1 Th at 2.93 Å
S ×2; neighbours 4 Mo at 2.44–2.58 Å, 1 Th at 2.99 Å
S ×2; neighbours 4 Mo at 2.46–2.58 Å, 1 Th at 2.93 Å
S ×2; neighbours 4 Mo at 2.43–2.57 Å, 1 Th at 2.95 Å
S ×2; neighbours 4 Mo at 2.44–2.57 Å, 1 Th at 2.92 Å
S ×2; neighbours 4 Mo at 2.40–2.52 Å
S ×2; neighbours 3 Mo at 2.40 Å, 1 Th at 2.76 Å
S ×2; neighbours 3 Mo at 2.39 Å, 1 Th at 2.76 Å
S ×2; neighbours 3 Mo at 2.39 Å, 1 Th at 2.75 Å
S ×2; neighbours 3 Mo at 2.40 Å
S ×2; neighbours 3 Mo at 2.39 Å, 1 Th at 2.75 Å
Volume 668.8 Å³ per formula unit, formation energy -36.82 eV per formula unit

K2LiH2Se2O6
Space group P1 (No. 1), 13 atoms in the conventional cell
Cell: a = 5.691 Å, b = 6.410 Å, c = 6.570 Å, α = 82.30 °, β = 72.10 °, γ = 65.48 °
K ×1; neighbours 5 O at 2.72–2.86 Å
K ×1; neighbours 7 O at 2.60–3.38 Å
Li ×1; neighbours 4 O at 1.88–1.98 Å
H ×1; neighbours 1 O at 0.99 Å
H ×1; neighbours 1 O at 0.98 Å
Se ×1; neighbours 2 O at 1.68 Å
Se ×1; neighbours 3 O at 1.68 Å
O ×1; neighbours 1 Se at 1.69 Å, 2 K at 2.62–2.81 Å
O ×1; neighbours 2 H at 0.98 Å, 1 Li at 1.93 Å, 1 K at 2.81 Å
O ×1; neighbours 1 Se at 1.68 Å, 1 Li at 1.97 Å, 3 K at 2.76–3.38 Å
O ×1; neighbours 1 Se at 1.68 Å, 2 K at 2.60–2.86 Å
O ×1; neighbours 1 Se at 1.68 Å, 1 Li at 1.98 Å, 2 K at 2.72–2.87 Å
O ×1; neighbours 1 Se at 1.69 Å, 1 Li at 1.88 Å, 2 K at 2.77–3.12 Å
Volume 207.5 Å³ per formula unit, formation energy -18.48 eV per formula unit

Ce3Sn3Ge2
Space group P6_3/mmc (No. 194), 16 atoms in the conventional cell
Cell: a = 4.647 Å, c = 23.044 Å
Ce ×4; neighbours 6 Sn at 3.17–3.31 Å, 3 Ge at 3.44 Å, 10 Ce at 4.08–4.65 Å
Ce ×2; neighbours 6 Ge at 3.30 Å, 6 Sn at 3.43 Å, 8 Ce at 4.08–4.65 Å
Sn ×4; neighbours 3 Ge at 2.69 Å, 6 Ce at 3.31–3.43 Å
Sn ×2; neighbours 6 Ce at 3.17 Å
Ge ×4; neighbours 3 Sn at 2.69 Å, 6 Ce at 3.30–3.44 Å
Volume 215.5 Å³ per formula unit, formation energy -4.90 eV per formula unit
Same arrangement of atoms: Ce3Si2Sn3

La2Ir3Al9
Space group Cmcm (No. 63), 56 atoms in the conventional cell
Cell: a = 13.090 Å, b = 7.661 Å, c = 9.643 Å
La ×8; neighbours 11 Al at 3.09–3.19 Å, 6 Ir at 3.46–3.51 Å, 3 La at 4.25–4.47 Å
Al ×4; neighbours 2 Ir at 2.61 Å, 6 Al at 2.73–2.79 Å, 2 La at 3.13 Å
Al ×16; neighbours 3 Ir at 2.60–2.63 Å, 5 Al at 2.75–2.94 Å, 3 La at 3.10 Å
Al ×8; neighbours 3 Ir at 2.60 Å, 5 Al at 2.67–2.95 Å, 2 La at 3.18 Å
Al ×8; neighbours 2 Ir at 2.61 Å, 6 Al at 2.69–2.95 Å, 2 La at 3.09–3.19 Å
Ir ×8; neighbours 8 Al at 2.60–2.63 Å, 4 La at 3.50 Å
Ir ×4; neighbours 8 Al at 2.60–2.62 Å, 4 La at 3.46 Å
Volume 241.8 Å³ per formula unit, formation energy -11.91 eV per formula unit